Coordination of Nd by Br alone, 35 crystal sites (computed)

neighbours,share
6,46%
7,29%
8,26%

* * *

Coordination of Nd by Cl alone, 58 crystal sites

neighbours,share
6,43%
9,26%
7,10%
10,10%
8,7%
2,3%